V7O13 polymorphs (computed, from a machine-learned potential, ±13 kJ/mol)

A) P1, 199.8 Å³ per formula unit, relative energy 0.0 kJ/mol; a = 5.456 Å, b = 6.945 Å, c = 11.166 Å, α = 83.5 °, β = 89.6 °, γ = 72.0 °
   V: 6 O at 1.69–2.27 Å, 0 to 1 V at 2.77–2.80 Å
   O: 3 to 4 V at 1.69–2.27 Å
B) P-1, 199.1 Å³ per formula unit, relative energy 0.6 kJ/mol; a = 5.439 Å, b = 6.938 Å, c = 11.174 Å, α = 83.4 °, β = 89.8 °, γ = 72.0 °
   V: 6 O at 1.69–2.22 Å, 0 to 1 V at 2.79 Å
   O: 3 to 4 V at 1.69–2.22 Å


V7O3 polymorphs (±1.5 kcal/mol)

a) P-1, 107.5 Å³ per formula unit, relative energy 7.3 kcal/mol; a = 4.598 Å, b = 4.906 Å, c = 5.055 Å, α = 98.0 °, β = 105.6 °, γ = 96.1 °
   V (0.500, 0.500, 0.500): 2 O at 2.10 Å, 6 V at 2.58–2.86 Å
   V (0.597, 0.079, 0.751): 3 O at 2.05–2.11 Å, 6 V at 2.44–2.74 Å
   V (0.965, 0.206, 0.375): 2 O at 2.02–2.07 Å, 8 V at 2.52–2.87 Å
   V (0.166, 0.366, 0.896): 3 O at 2.02–2.07 Å, 6 V at 2.47–2.87 Å
   O (0.435, 0.715, 0.865): 6 V at 2.02–2.11 Å
   O (0.000, 0.000, 0.000): 6 V at 2.05–2.07 Å
b) C2/m, 107.1 Å³ per formula unit, relative energy 0.0 kcal/mol; a = 9.528 Å, b = 2.905 Å, c = 7.746 Å, β = 91.7 °
   V (0.500, 0.000, 0.000): 14 V at 2.53–3.16 Å
   V (0.624, 0.000, 0.383): 5 O at 2.07–2.17 Å, 9 V at 2.65–3.16 Å
   V (0.801, 0.000, 0.886): 1 O at 2.03 Å, 13 V at 2.50–3.03 Å
   V (0.908, 0.000, 0.251): 3 O at 2.10–2.11 Å, 11 V at 2.60–2.99 Å
   O (0.500, 0.500, 0.500): 6 V at 2.10 Å
   O (0.777, 0.500, 0.360): 6 V at 2.03–2.17 Å